## Mg6GCr in Amm2 (No. 38): G = Ti, Mn, Co and Zn (calculated, ±5 kJ/mol per atom)

compound,a (Å),b (Å),c (Å),energy of formation (kJ/mol)
Mg6TiCr,4.902,6.124,10.922,156
Mg6MnCr,4.932,6.160,10.797,135
Mg6CoCr,4.839,6.060,10.499,182
Mg6ZnCr,4.908,6.189,10.675,93

---

## Crystal structures of LiMg14Cr (±2 kcal/mol)

A) Amm2, 350.4 Å³ per formula unit, relative energy 1.5 kcal/mol; a = 10.102 Å, b = 6.351 Å, c = 10.923 Å
   Li: 10 Mg at 3.05–3.18 Å, 2 Cr at 3.18 Å
   Mg: 8 to 12 Mg at 3.07–3.21 Å, 0 to 2 Li at 3.05–3.18 Å, 0 to 2 Cr at 3.03–3.17 Å
   Cr: 10 Mg at 3.03–3.17 Å, 2 Li at 3.18 Å
B) P-6m2, 349.8 Å³ per formula unit, relative energy 0.0 kcal/mol; a = 6.317 Å, c = 10.122 Å
   Li: 12 Mg at 3.13–3.16 Å
   Mg: 10 to 12 Mg at 3.10–3.22 Å, 0 to 2 Li at 3.13–3.16 Å, 0 to 2 Cr at 3.07–3.16 Å
   Cr: 12 Mg at 3.07–3.16 Å

---

## RMg6CrO8 in P4/mmm (No. 123): R = Ca, Sr and Ba (±3 kJ/mol per atom)

- CaMg6CrO8: a 4.341 Å, c 8.484 Å, volume per formula unit 159.8 Å³, R–O distance 2.17 Å, energy of formation -4446 kJ/mol
- SrMg6CrO8: a 4.452 Å, c 8.548 Å, volume per formula unit 169.4 Å³, R–O distance 2.23 Å, energy of formation -4223 kJ/mol
- BaMg6CrO8: a 4.597 Å, c 8.652 Å, volume per formula unit 182.8 Å³, R–O distance 2.30 Å, energy of formation -3894 kJ/mol

---

## Relaxed crystal structures (±0.03 eV per atom)

MgCr7S12O48
Space group P1 (No. 1), 68 atoms in the conventional cell
Cell: a = 8.730 Å, b = 8.896 Å, c = 14.939 Å, α = 106.42 °, β = 95.36 °, γ = 109.44 °
Mg: neighbours 6 O at 1.89–2.32 Å
Cr: neighbours 4 to 6 O at 1.57–2.22 Å
S: neighbours 2 to 4 O at 1.40–2.01 Å
O: neighbours 0 to 2 O at 1.40–1.52 Å, 0 to 1 S at 1.40–2.01 Å, 0 to 2 Cr at 1.57–2.22 Å, 0 to 1 Mg at 1.89–2.32 Å
Volume 1026.6 Å³ per formula unit, formation energy −74.53 eV per formula unit

MgCr2Sb2O8
Space group C2/m (No. 12), 26 atoms in the conventional cell
Cell: a = 10.697 Å, b = 6.182 Å, c = 5.504 Å, β = 110.49 °
Mg ×2 at 0.0000 0.5000 0.5000; neighbours 6 O at 2.04–2.20 Å
Cr ×2 at 0.0000 0.0000 0.0000; neighbours 4 O at 2.07 Å
Cr ×2 at 0.0000 0.0000 0.5000; neighbours 6 O at 1.99–2.04 Å
Sb ×4 at 0.2500 0.7500 0.5000; neighbours 6 O at 2.02–2.06 Å
O ×8 at 0.0509 0.7724 0.2956; neighbours 2 Cr at 1.99–2.07 Å, 1 Sb at 2.04 Å, 1 Mg at 2.20 Å
O ×4 at 0.7987 0.5000 0.3137; neighbours 2 Sb at 2.02 Å, 1 Mg at 2.04 Å
O ×4 at 0.7009 0.5000 0.6967; neighbours 1 Cr at 2.04 Å, 2 Sb at 2.06 Å
Volume 170.5 Å³ per formula unit, formation energy −23.80 eV per formula unit